Crystal structures (calculated, machine-learned potential, ±0.03 eV/atom)

LiTiO2
Space group P1 (No. 1), 64 atoms in the conventional cell
Cell: a = 7.705 Å, b = 8.652 Å, c = 10.344 Å, α = 114.12 °, β = 90.42 °, γ = 100.92 °
Li: neighbours 4 to 5 O at 1.90–2.19 Å
Ti: neighbours 6 O at 1.85–2.22 Å, 0 to 3 Ti at 2.75–2.89 Å
O: neighbours 2 to 4 Ti at 1.85–2.22 Å, 1 to 4 Li at 1.90–2.19 Å
Volume 38.4 Å³ per formula unit, formation energy -2.806 eV/atom

LiTi4O8
Space group C2/m (No. 12), 26 atoms in the conventional cell
Cell: a = 12.191 Å, b = 3.761 Å, c = 6.536 Å, β = 107.58 °
Li ×2 at 0.0000 0.5000 0.0000
Ti ×4 at 0.3037 0.5000 0.7144
Ti ×4 at 0.1031 0.0000 0.7015
O ×4 at 0.0592 0.0000 0.3743
O ×4 at 0.1424 0.5000 0.7266
O ×4 at 0.1159 0.0000 0.0099
O ×4 at 0.2331 0.5000 0.3447
Volume 142.8 Å³ per formula unit, formation energy -3.120 eV/atom

LiTi8O16
Space group P1 (No. 1), 25 atoms in the conventional cell
Cell: a = 5.120 Å, b = 5.494 Å, c = 9.194 Å, α = 89.31 °, β = 89.32 °, γ = 89.27 °
Li ×1 at 0.5601 0.6086 0.4011
Ti ×1 at 0.8912 0.5965 0.6319
Ti ×1 at 0.3780 0.3896 0.8669
Ti ×1 at 0.6347 0.0965 0.3616
Ti ×1 at 0.1446 0.8872 0.1248
Ti ×1 at 0.1227 0.3838 0.3668
Ti ×1 at 0.6478 0.5925 0.1120
Ti ×1 at 0.3826 0.9009 0.6298
Ti ×1 at 0.8798 0.0929 0.8675
O ×1 at 0.5576 0.6037 0.7265
O ×1 at 0.0538 0.3737 0.7612
O ×1 at 0.9633 0.1020 0.2657
O ×1 at 0.4699 0.8672 0.2352
O ×1 at 0.4623 0.3778 0.2638
O ×1 at 0.9599 0.6028 0.2293
O ×1 at 0.0540 0.8733 0.7267
O ×1 at 0.5515 0.1020 0.7637
O ×1 at 0.1947 0.1368 0.9865
O ×1 at 0.7014 0.8526 0.5072
O ×1 at 0.3239 0.6386 0.0058
O ×1 at 0.8057 0.3613 0.4823
O ×1 at 0.8277 0.8407 0.0049
O ×1 at 0.3144 0.1345 0.4857
O ×1 at 0.6952 0.3369 0.9834
O ×1 at 0.2107 0.6286 0.5025
Volume 258.6 Å³ per formula unit, formation energy -3.203 eV/atom

LiTi8O16
Space group P-1 (No. 2), 25 atoms in the conventional cell
Cell: a = 5.195 Å, b = 5.460 Å, c = 9.167 Å, α = 89.62 °, β = 88.78 °, γ = 89.94 °
Li ×1 at 0.5000 0.5000 0.5000
Ti ×2 at 0.8957 0.6072 0.6380
Ti ×2 at 0.3725 0.3997 0.8711
Ti ×2 at 0.6292 0.0846 0.3661
Ti ×2 at 0.1347 0.8945 0.1229
O ×2 at 0.5401 0.6017 0.7208
O ×2 at 0.0448 0.3910 0.7701
O ×2 at 0.9588 0.1074 0.2699
O ×2 at 0.4564 0.8936 0.2294
O ×2 at 0.1805 0.1510 0.9898
O ×2 at 0.6744 0.8390 0.5047
O ×2 at 0.3211 0.6516 0.0085
O ×2 at 0.8182 0.3477 0.4926
Volume 260.0 Å³ per formula unit, formation energy -3.196 eV/atom

---

Crystal structure

### LiTi2O4
Space group Imm2 (No. 44), 14 atoms in the conventional cell
Cell: a = 3.804 Å, b = 4.019 Å, c = 8.970 Å
Li ×2 at 0.5000 0.5000 0.8251; neighbours 5 O at 1.95–2.02 Å
Ti ×2 at 0.5000 0.0000 0.6132; neighbours 6 O at 1.94–2.11 Å, 2 Ti at 2.83 Å
Ti ×2 at 0.0000 0.0000 0.8908; neighbours 6 O at 1.94–2.13 Å, 2 Ti at 2.83 Å
O ×2 at 0.0000 0.0000 0.6533; neighbours 3 Ti at 1.94–2.13 Å
O ×2 at 0.5000 0.5000 0.6081; neighbours 1 Li at 1.95 Å, 3 Ti at 1.95–2.01 Å
O ×2 at 0.0000 0.5000 0.8935; neighbours 3 Ti at 1.97–2.01 Å, 2 Li at 2.00 Å
O ×2 at 0.5000 0.0000 0.8485; neighbours 3 Ti at 1.94–2.11 Å, 2 Li at 2.02 Å
Volume 68.6 Å³ per formula unit, formation energy -3.040 eV/atom